Crystal structures (computed, ±0.05 eV/atom)

AgH14O8
Space group P-1 (No. 2), 92 atoms in the conventional cell
Cell: a = 6.605 Å, b = 7.278 Å, c = 17.246 Å, α = 89.95 °, β = 89.97 °, γ = 84.78 °
Ag ×2; neighbours 6 O at 2.15–2.74 Å
Ag ×2; neighbours 6 O at 2.15–2.74 Å
H ×2; neighbours 1 O at 0.98 Å
H ×2; neighbours 1 O at 0.98 Å
H ×2; neighbours 1 O at 0.97 Å
H ×2; neighbours 1 O at 0.98 Å
H ×2; neighbours 1 O at 0.97 Å
H ×2; neighbours 1 O at 0.98 Å
H ×2; neighbours 1 O at 0.97 Å
H ×2; neighbours 1 O at 0.97 Å
H ×2; neighbours 1 O at 0.97 Å
H ×2; neighbours 1 O at 0.97 Å
H ×2; neighbours 1 O at 0.97 Å
H ×2; neighbours 1 O at 0.99 Å
H ×2; neighbours 1 O at 0.97 Å
H ×2; neighbours 1 O at 1.00 Å
H ×2; neighbours 1 O at 0.99 Å
H ×2; neighbours 1 O at 1.00 Å
H ×2; neighbours 1 O at 0.98 Å
H ×2; neighbours 1 O at 0.98 Å
H ×2; neighbours 1 O at 0.97 Å
H ×2; neighbours 1 O at 0.98 Å
H ×2; neighbours 1 O at 0.99 Å
H ×2; neighbours 1 O at 0.97 Å
H ×2; neighbours 1 O at 0.98 Å
H ×2; neighbours 1 O at 0.99 Å
H ×2; neighbours 1 O at 0.96 Å
H ×2; neighbours 1 O at 0.97 Å
H ×2; neighbours 1 O at 0.98 Å
H ×2; neighbours 1 O at 0.98 Å
O ×2; neighbours 2 H at 0.97 Å
O ×2; neighbours 2 H at 0.97 Å
O ×2; neighbours 2 H at 0.97–0.99 Å
O ×2; neighbours 2 H at 0.98 Å
O ×2; neighbours 2 H at 0.97–0.99 Å
O ×2; neighbours 2 H at 0.98 Å
O ×2; neighbours 2 H at 0.97 Å
O ×2; neighbours 2 H at 0.97 Å
O ×2; neighbours 1 H at 0.97 Å, 2 Ag at 2.15 Å
O ×2; neighbours 1 H at 0.97 Å, 2 Ag at 2.15 Å
O ×2; neighbours 1 H at 0.98 Å, 2 Ag at 2.15 Å
O ×2; neighbours 1 H at 0.98 Å, 2 Ag at 2.15 Å
O ×2; neighbours 2 H at 0.97 Å, 1 Ag at 2.74 Å
O ×2; neighbours 2 H at 0.97 Å, 1 Ag at 2.74 Å
O ×2; neighbours 2 H at 0.96 Å, 1 Ag at 2.73 Å
O ×2; neighbours 2 H at 0.97 Å, 1 Ag at 2.73 Å
Volume 206.4 Å³ per formula unit, formation energy -0.981 eV/atom

PmRh2Ga
Space group Fm-3m (No. 225), 16 atoms in the conventional cell
Cell: a = 6.465 Å
Pm ×4; neighbours 8 Rh at 2.80 Å, 6 Ga at 3.23 Å, 12 Pm at 4.57 Å
Ga ×4; neighbours 8 Rh at 2.80 Å, 6 Pm at 3.23 Å
Rh ×8; neighbours 4 Pm at 2.80 Å, 4 Ga at 2.80 Å, 6 Rh at 3.23 Å
Volume 67.6 Å³ per formula unit, formation energy -0.744 eV/atom
Same arrangement of atoms: BeWFe2, DyRh2Tl, PmCu2Si